## Relaxed crystal structures (calculated, from a machine-learned potential, ±0.03 eV/atom)

GdP5O14
Space group P2_1/c (No. 14), 80 atoms in the conventional cell
Cell: a = 8.688 Å, b = 8.861 Å, c = 12.879 Å, β = 90.74 °
Gd ×4; neighbours 8 O at 2.34–2.46 Å
P ×4; neighbours 4 O at 1.47–1.60 Å
P ×4; neighbours 4 O at 1.47–1.61 Å
P ×4; neighbours 4 O at 1.47–1.62 Å
P ×4; neighbours 4 O at 1.46–1.56 Å
P ×4; neighbours 4 O at 1.46–1.56 Å
O ×4; neighbours 2 P at 1.55–1.62 Å
O ×4; neighbours 1 P at 1.47 Å, 1 Gd at 2.38 Å
O ×4; neighbours 1 P at 1.48 Å, 1 Gd at 2.46 Å
O ×4; neighbours 2 P at 1.56–1.61 Å
O ×4; neighbours 2 P at 1.55–1.61 Å
O ×4; neighbours 1 P at 1.46 Å, 1 Gd at 2.45 Å
O ×4; neighbours 1 P at 1.46 Å, 1 Gd at 2.41 Å
O ×4; neighbours 2 P at 1.55–1.60 Å
O ×4; neighbours 2 P at 1.56–1.61 Å
O ×4; neighbours 1 P at 1.47 Å, 1 Gd at 2.41 Å
O ×4; neighbours 1 P at 1.47 Å, 1 Gd at 2.34 Å
O ×4; neighbours 1 P at 1.47 Å, 1 Gd at 2.35 Å
O ×4; neighbours 1 P at 1.47 Å, 1 Gd at 2.34 Å
O ×4; neighbours 2 P at 1.56–1.60 Å
Volume 247.9 Å³ per formula unit, formation energy -2.660 eV/atom

---

Gd2P4O13
Space group C222_1 (No. 20), 76 atoms in the conventional cell
Cell: a = 7.076 Å, b = 17.454 Å, c = 8.617 Å
Gd ×8; neighbours 7 O at 2.25–2.53 Å
P ×8; neighbours 4 O at 1.48–1.58 Å
P ×8; neighbours 4 O at 1.49–1.61 Å
O ×8; neighbours 1 P at 1.48 Å, 1 Gd at 2.28 Å
O ×4; neighbours 2 P at 1.58 Å
O ×8; neighbours 2 P at 1.58–1.61 Å
O ×8; neighbours 1 P at 1.48 Å, 1 Gd at 2.27 Å
O ×8; neighbours 1 P at 1.53 Å, 2 Gd at 2.37–2.53 Å
O ×8; neighbours 1 P at 1.52 Å, 2 Gd at 2.36–2.40 Å
O ×8; neighbours 1 P at 1.49 Å, 1 Gd at 2.25 Å
Volume 266.1 Å³ per formula unit, formation energy -2.997 eV/atom

---

Gd2P4O13
Space group P2_1/c (No. 14), 76 atoms in the conventional cell
Cell: a = 9.152 Å, b = 9.008 Å, c = 14.465 Å, β = 109.34 °
Gd ×4; neighbours 7 O at 2.26–2.62 Å
Gd ×4; neighbours 7 O at 2.26–2.66 Å
P ×4; neighbours 4 O at 1.48–1.59 Å
P ×4; neighbours 4 O at 1.49–1.60 Å
P ×4; neighbours 4 O at 1.48–1.60 Å
P ×4; neighbours 4 O at 1.49–1.59 Å
O ×4; neighbours 2 P at 1.60 Å
O ×4; neighbours 1 P at 1.52 Å, 2 Gd at 2.35–2.66 Å
O ×4; neighbours 1 P at 1.52 Å, 2 Gd at 2.32–2.37 Å
O ×4; neighbours 1 P at 1.49 Å, 1 Gd at 2.30 Å
O ×4; neighbours 2 P at 1.56–1.59 Å
O ×4; neighbours 1 P at 1.48 Å, 1 Gd at 2.26 Å
O ×4; neighbours 1 P at 1.49 Å, 1 Gd at 2.26 Å
O ×4; neighbours 1 P at 1.49 Å, 1 Gd at 2.26 Å
O ×4; neighbours 1 P at 1.49 Å, 1 Gd at 2.26 Å
O ×4; neighbours 1 P at 1.48 Å, 1 Gd at 2.27 Å
O ×4; neighbours 2 P at 1.57–1.59 Å
O ×4; neighbours 1 P at 1.52 Å, 2 Gd at 2.34–2.62 Å
O ×4; neighbours 1 P at 1.53 Å, 2 Gd at 2.37–2.44 Å
Volume 281.3 Å³ per formula unit, formation energy -2.963 eV/atom

---

GdP3O9
Space group C2/c (No. 15), 208 atoms in the conventional cell
Cell: a = 22.808 Å, b = 13.473 Å, c = 10.026 Å, β = 96.38 °
Gd ×8; neighbours 6 O at 2.25–2.33 Å
Gd ×8; neighbours 6 O at 2.26–2.33 Å
P ×8; neighbours 4 O at 1.48–1.60 Å
P ×8; neighbours 4 O at 1.48–1.59 Å
P ×8; neighbours 4 O at 1.48–1.59 Å
P ×8; neighbours 4 O at 1.48–1.59 Å
P ×4; neighbours 4 O at 1.48–1.59 Å
P ×8; neighbours 4 O at 1.48–1.59 Å
P ×4; neighbours 4 O at 1.48–1.58 Å
O ×8; neighbours 2 P at 1.59 Å
O ×8; neighbours 2 P at 1.58 Å
O ×8; neighbours 1 P at 1.48 Å, 1 Gd at 2.33 Å
O ×8; neighbours 2 P at 1.58 Å
O ×8; neighbours 1 P at 1.48 Å, 1 Gd at 2.25 Å
O ×8; neighbours 2 P at 1.58 Å
O ×8; neighbours 2 P at 1.58 Å
O ×8; neighbours 1 P at 1.48 Å, 1 Gd at 2.28 Å
O ×8; neighbours 1 P at 1.48 Å, 1 Gd at 2.26 Å
O ×8; neighbours 1 P at 1.48 Å, 1 Gd at 2.29 Å
O ×8; neighbours 1 P at 1.48 Å, 1 Gd at 2.33 Å
O ×8; neighbours 2 P at 1.59 Å
O ×8; neighbours 1 P at 1.48 Å, 1 Gd at 2.27 Å
O ×8; neighbours 1 P at 1.48 Å, 1 Gd at 2.28 Å
O ×8; neighbours 1 P at 1.48 Å, 1 Gd at 2.26 Å
O ×8; neighbours 1 P at 1.48 Å, 1 Gd at 2.31 Å
O ×8; neighbours 1 P at 1.48 Å, 1 Gd at 2.27 Å
O ×8; neighbours 1 P at 1.48 Å, 1 Gd at 2.30 Å
Volume 191.4 Å³ per formula unit, formation energy -2.821 eV/atom

---

GdPO4
Space group I4_1/amd (No. 141), 24 atoms in the conventional cell
Cell: a = 6.951 Å, c = 6.078 Å
Gd ×4; neighbours 8 O at 2.34–2.41 Å
P ×4; neighbours 4 O at 1.54 Å
O ×16; neighbours 1 P at 1.54 Å, 2 Gd at 2.34–2.41 Å
Volume 73.4 Å³ per formula unit, formation energy -3.372 eV/atom
Same arrangement of atoms: HoPO4, SmAsO4, LuAsO4, YbPO4

---

TbGd3P4O16
Space group Cm (No. 8), 48 atoms in the conventional cell
Cell: a = 9.223 Å, b = 6.942 Å, c = 9.223 Å, β = 97.66 °
Tb ×2; neighbours 8 O at 2.33–2.40 Å
Gd ×2; neighbours 8 O at 2.34–2.41 Å
Gd ×2; neighbours 8 O at 2.33–2.41 Å
Gd ×2; neighbours 8 O at 2.33–2.41 Å
P ×2; neighbours 4 O at 1.54 Å
P ×2; neighbours 4 O at 1.54 Å
P ×2; neighbours 4 O at 1.54 Å
P ×2; neighbours 4 O at 1.54 Å
O ×2; neighbours 1 P at 1.54 Å, 1 Tb at 2.33 Å, 1 Gd at 2.41 Å
O ×2; neighbours 1 P at 1.54 Å, 2 Gd at 2.34–2.40 Å
O ×4; neighbours 1 P at 1.54 Å, 1 Gd at 2.34 Å, 1 Tb at 2.40 Å
O ×4; neighbours 1 P at 1.54 Å, 2 Gd at 2.34–2.41 Å
O ×2; neighbours 1 P at 1.54 Å, 2 Gd at 2.34–2.40 Å
O ×2; neighbours 1 P at 1.54 Å, 1 Tb at 2.33 Å, 1 Gd at 2.41 Å
O ×2; neighbours 1 P at 1.54 Å, 2 Gd at 2.34–2.41 Å
O ×2; neighbours 1 P at 1.54 Å, 1 Gd at 2.33 Å, 1 Tb at 2.40 Å
O ×4; neighbours 1 P at 1.54 Å, 1 Tb at 2.33 Å, 1 Gd at 2.41 Å
O ×4; neighbours 1 P at 1.54 Å, 2 Gd at 2.34–2.41 Å
O ×2; neighbours 1 P at 1.54 Å, 2 Gd at 2.34–2.41 Å
O ×2; neighbours 1 P at 1.54 Å, 1 Gd at 2.33 Å, 1 Tb at 2.40 Å
Volume 292.6 Å³ per formula unit, formation energy -3.375 eV/atom